# Relaxed crystal structures (computed, ±1.2 kcal/mol per atom)

Nd3Ga
Space group Pm-3m (No. 221), 4 atoms in the conventional cell
Cell: a = 4.757 Å
Nd ×3 at 0.0000 0.0000 0.5000; neighbours 4 Ga at 3.36 Å, 14 Nd at 3.36–4.76 Å
Ga ×1 at 0.5000 0.5000 0.5000; neighbours 12 Nd at 3.36 Å
Volume 107.6 Å³ per formula unit, formation energy -29 kcal/mol

Ba2MgCu4YbO8
Space group Pm (No. 6), 16 atoms in the conventional cell
Cell: a = 3.761 Å, b = 3.855 Å, c = 15.224 Å, β = 95.85 °
Ba ×1 at 0.4090 0.5000 0.7726; neighbours 8 O at 2.74–2.91 Å
Ba ×1 at 0.6040 0.5000 0.2455; neighbours 10 O at 2.70–3.35 Å
Yb ×1 at 0.5068 0.5000 0.0092; neighbours 8 O at 2.33–2.39 Å
Mg ×1 at 0.6468 0.5000 0.4753; neighbours 4 O at 1.97–2.08 Å
Cu ×1 at 0.9633 0.0000 0.9040; neighbours 4 O at 1.89–1.93 Å
Cu ×1 at 0.0511 0.0000 0.1158; neighbours 5 O at 1.90–2.44 Å
Cu ×1 at 0.8245 0.0000 0.6172; neighbours 2 O at 1.79–1.83 Å
Cu ×1 at 0.0880 0.0000 0.4005; neighbours 4 O at 1.91–2.11 Å
O ×1 at 0.7218 0.0000 0.4971; neighbours 2 Cu at 1.83–2.11 Å, 2 Mg at 1.97 Å
O ×1 at 0.1295 0.5000 0.4202; neighbours 2 Cu at 1.95 Å, 2 Mg at 2.04–2.08 Å, 2 Ba at 3.15–3.35 Å
O ×1 at 0.9678 0.5000 0.9149; neighbours 2 Cu at 1.93 Å, 2 Yb at 2.36 Å, 2 Ba at 2.86 Å
O ×1 at 0.0443 0.5000 0.1004; neighbours 2 Cu at 1.94 Å, 2 Yb at 2.33 Å, 2 Ba at 2.89 Å
O ×1 at 0.4684 0.0000 0.9162; neighbours 2 Cu at 1.89 Å, 2 Yb at 2.39 Å, 2 Ba at 2.91 Å
O ×1 at 0.5441 0.0000 0.0989; neighbours 2 Cu at 1.90 Å, 2 Yb at 2.36 Å, 2 Ba at 2.94 Å
O ×1 at 0.8999 0.0000 0.7354; neighbours 1 Cu at 1.79 Å, 4 Ba at 2.74–2.77 Å
O ×1 at 0.1307 0.0000 0.2768; neighbours 2 Cu at 1.91–2.44 Å, 4 Ba at 2.70–2.77 Å
Volume 219.5 Å³ per formula unit, formation energy -746 kcal/mol

NaPF3
Space group Pm (No. 6), 5 atoms in the conventional cell
Cell: a = 4.862 Å, b = 2.874 Å, c = 5.348 Å, β = 98.48 °
Na ×1 at 0.0425 0.0000 0.0016; neighbours 6 F at 2.19–2.35 Å
P ×1 at 0.4944 0.5000 0.5622; neighbours 3 F at 1.64–1.83 Å
F ×1 at 0.2277 0.5000 0.2881; neighbours 1 P at 1.81 Å, 2 Na at 2.19 Å
F ×1 at 0.7044 0.5000 0.8757; neighbours 1 P at 1.83 Å, 2 Na at 2.21 Å
F ×1 at 0.2310 0.5000 0.7224; neighbours 1 P at 1.64 Å, 2 Na at 2.35 Å
Volume 73.9 Å³ per formula unit, formation energy -254 kcal/mol

La3Al
Space group Pm-3m (No. 221), 4 atoms in the conventional cell
Cell: a = 4.974 Å
La ×3 at 0.0000 0.5000 0.5000; neighbours 14 La at 3.52–4.97 Å, 4 Al at 3.52 Å
Al ×1 at 0.0000 0.0000 0.0000; neighbours 12 La at 3.52 Å
Volume 123.0 Å³ per formula unit, formation energy -17 kcal/mol

KErP4O12
Space group C222_1 (No. 20), 144 atoms in the conventional cell
Cell: a = 10.268 Å, b = 11.610 Å, c = 17.171 Å
K ×8 at 0.8882 0.3660 0.3665; neighbours 9 O at 2.65–3.42 Å
Er ×8 at 0.7159 0.1851 0.1427; neighbours 8 O at 2.23–2.66 Å
P ×8 at 0.9542 0.2331 0.9867; neighbours 4 O at 1.48–1.60 Å
P ×8 at 0.1131 0.6467 0.3432; neighbours 4 O at 1.47–1.59 Å
P ×4 at 0.0000 0.1423 0.2500; neighbours 4 O at 1.48–1.59 Å
P ×8 at 0.1913 0.0165 0.8062; neighbours 4 O at 1.48–1.61 Å
P ×4 at 0.1425 0.0000 0.5000; neighbours 4 O at 1.49–1.58 Å
O ×8 at 0.1544 0.2913 0.7275; neighbours 1 P at 1.47 Å, 1 Er at 2.33 Å, 1 K at 3.42 Å
O ×8 at 0.2845 0.9507 0.8661; neighbours 2 P at 1.59 Å
O ×8 at 0.9811 0.5939 0.3484; neighbours 1 P at 1.49 Å, 1 Er at 2.29 Å, 1 K at 2.83 Å
O ×8 at 0.1353 0.2665 0.5861; neighbours 2 P at 1.59 Å, 1 K at 3.13 Å
O ×8 at 0.1006 0.2134 0.2889; neighbours 1 P at 1.48 Å, 1 Er at 2.24 Å, 2 K at 3.11–3.21 Å
O ×8 at 0.9114 0.2774 0.5245; neighbours 1 P at 1.49 Å, 1 Er at 2.45 Å, 1 K at 2.91 Å
O ×8 at 0.1639 0.8705 0.1580; neighbours 1 P at 1.48 Å, 1 Er at 2.23 Å
O ×8 at 0.7798 0.0342 0.0693; neighbours 1 P at 1.49 Å, 1 Er at 2.26 Å, 1 K at 2.83 Å
O ×8 at 0.8830 0.2627 0.0591; neighbours 1 P at 1.48 Å, 1 Er at 2.41 Å, 1 K at 2.93 Å
O ×8 at 0.0600 0.0589 0.1863; neighbours 2 P at 1.59–1.61 Å
O ×8 at 0.2429 0.9956 0.2740; neighbours 1 P at 1.48 Å, 1 K at 2.65 Å, 1 Er at 2.66 Å
O ×8 at 0.9585 0.0967 0.9768; neighbours 2 P at 1.58 Å
Volume 255.9 Å³ per formula unit, formation energy -1154 kcal/mol

CaLa2CrO6
Space group P-1 (No. 2), 10 atoms in the conventional cell
Cell: a = 5.488 Å, b = 5.642 Å, c = 5.711 Å, α = 61.24 °, β = 61.73 °, γ = 62.31 °
Ca ×1 at 0.5000 0.5000 0.5000; neighbours 6 O at 2.22–2.27 Å
La ×2 at 0.7422 0.7539 0.7701; neighbours 11 O at 2.39–3.38 Å
Cr ×1 at 0.0000 0.0000 0.0000; neighbours 6 O at 1.88–1.97 Å
O ×2 at 0.7390 0.3123 0.1538; neighbours 1 Cr at 1.97 Å, 1 Ca at 2.24 Å, 3 La at 2.40–2.91 Å
O ×2 at 0.1231 0.7859 0.3259; neighbours 1 Cr at 1.91 Å, 1 Ca at 2.27 Å, 4 La at 2.39–3.38 Å
O ×2 at 0.3074 0.1542 0.8190; neighbours 1 Cr at 1.88 Å, 1 Ca at 2.22 Å, 4 La at 2.42–3.36 Å
Volume 130.0 Å³ per formula unit, formation energy -731 kcal/mol